Polymorphs of SrMg6Al (calculated, ±7 meV/atom)

a) Pm, 200.9 Å³ per formula unit, relative energy 0 meV/atom
   Sr: 2 Al at 3.17–3.39 Å, 11 Mg at 3.33–3.66 Å
   Mg: 8 Mg at 3.07–3.36 Å, 1 Al at 3.21 Å, 1 Sr at 3.66 Å
   Mg: 1 Al at 2.94 Å, 6 Mg at 3.11–3.36 Å, 2 Sr at 3.33–3.36 Å
   Mg: 7 Mg at 3.16–3.34 Å, 2 Al at 3.25 Å, 2 Sr at 3.45 Å
   Mg: 2 Al at 2.87 Å, 7 Mg at 3.19–3.44 Å, 2 Sr at 3.37 Å
   Mg: 7 Mg at 3.17–3.34 Å, 2 Sr at 3.55 Å
   Mg: 9 Mg at 3.07–3.44 Å, 2 Sr at 3.39 Å
   Al: 6 Mg at 2.87–3.25 Å, 2 Sr at 3.17–3.39 Å
b) Pm, 200.5 Å³ per formula unit, relative energy 4 meV/atom
   Sr: 11 Mg at 3.22–3.58 Å, 2 Al at 3.31 Å
   Mg: 1 Al at 3.08 Å, 8 Mg at 3.10–3.41 Å, 2 Sr at 3.53 Å
   Mg: 7 Mg at 2.95–3.51 Å, 1 Al at 3.10 Å, 2 Sr at 3.39 Å
   Mg: 9 Mg at 3.17–3.52 Å, 1 Al at 3.20 Å, 2 Sr at 3.58 Å
   Mg: 2 Al at 2.95 Å, 8 Mg at 3.10–3.44 Å, 1 Sr at 3.52 Å
   Mg: 7 Mg at 3.06–3.52 Å, 2 Al at 3.24 Å, 2 Sr at 3.27–3.43 Å
   Mg: 9 Mg at 2.95–3.44 Å, 2 Sr at 3.22–3.41 Å
   Al: 7 Mg at 2.95–3.24 Å, 2 Sr at 3.31 Å


Polymorphs of SrMg16Al12 (±4 kcal/mol)

a) R3m, 591.9 Å³ per formula unit, energy above the lowest 3.6 kcal/mol; a = 15.097 Å, c = 8.997 Å
   Sr: 7 Mg at 3.14–3.56 Å, 9 Al at 3.27–3.32 Å
   Mg: 3 to 7 Mg at 3.05–3.42 Å, 5 to 12 Al at 2.79–3.27 Å, 0 to 1 Sr at 3.14–3.56 Å
   Al: 3 Al at 2.66–2.85 Å, 7 to 8 Mg at 2.79–3.27 Å, 0 to 1 Sr at 3.27–3.32 Å

b) I-43m, 589.2 Å³ per formula unit, energy above the lowest 0.0 kcal/mol; a = 10.563 Å
   Sr: 12 Al at 3.26 Å, 4 Mg at 3.32 Å
   Mg: 6 to 8 Mg at 3.01–3.52 Å, 5 to 6 Al at 2.83–3.21 Å, 0 to 1 Sr at 3.32 Å
   Al: 3 Al at 2.75–2.81 Å, 7 Mg at 2.83–3.21 Å, 1 Sr at 3.26 Å


Crystal structures (±0.7 kcal/mol per atom)

Sr2AlTaO6
Space group P4/mmm (No. 123), 10 atoms in the conventional cell
Cell: a = 3.913 Å, c = 7.776 Å
Sr ×2 at 0.0000 0.0000 0.7165; neighbours 12 O at 2.58–2.95 Å
Ta ×1 at 0.5000 0.5000 0.0000; neighbours 6 O at 1.95 Å
Al ×1 at 0.5000 0.5000 0.5000; neighbours 6 O at 1.94–1.96 Å
O ×2 at 0.5000 0.0000 0.0000; neighbours 2 Ta at 1.96 Å, 4 Sr at 2.95 Å
O ×2 at 0.5000 0.0000 0.5000; neighbours 2 Al at 1.96 Å, 4 Sr at 2.58 Å
O ×2 at 0.5000 0.5000 0.7496; neighbours 1 Al at 1.94 Å, 1 Ta at 1.95 Å, 4 Sr at 2.78 Å
Volume 119.0 Å³ per formula unit, formation energy −783 kcal/mol

SrAl8Ti3O19
Space group C2 (No. 5), 248 atoms in the conventional cell
Cell: a = 22.627 Å, b = 11.032 Å, c = 9.723 Å, β = 98.57 °
Sr: neighbours 12 O at 2.60–3.01 Å
Ti: neighbours 6 O at 1.83–2.18 Å
Al: neighbours 4 to 6 O at 1.74–2.09 Å
O: neighbours 0 to 4 Al at 1.74–2.09 Å, 0 to 2 Ti at 1.83–2.18 Å, 0 to 3 Sr at 2.60–3.01 Å
Volume 300.0 Å³ per formula unit, formation energy −2463 kcal/mol

Sr2YAlTi2O7
Space group Ima2 (No. 46), 52 atoms in the conventional cell
Cell: a = 22.331 Å, b = 5.614 Å, c = 5.466 Å
Sr ×8 at 0.8441 0.4781 0.0136; neighbours 9 O at 2.43–3.30 Å
Y ×4 at 0.5000 0.5000 0.0209; neighbours 8 O at 2.44–2.53 Å
Ti ×8 at 0.9371 0.5006 0.5204; neighbours 5 O at 1.96–2.65 Å, 1 Ti at 2.81 Å
Al ×4 at 0.7500 0.9266 0.9901; neighbours 4 O at 1.74–1.80 Å
O ×4 at 0.7500 0.6616 0.1741; neighbours 2 Al at 1.80 Å, 2 Sr at 2.50 Å
O ×8 at 0.9324 0.2545 0.2662; neighbours 2 Ti at 1.96 Å, 2 Y at 2.44–2.50 Å, 2 Sr at 2.71 Å
O ×8 at 0.9300 0.7466 0.7743; neighbours 2 Ti at 1.96 Å, 2 Y at 2.49–2.53 Å, 2 Sr at 2.77–2.85 Å
O ×8 at 0.8197 0.0574 0.0429; neighbours 1 Al at 1.74 Å, 4 Sr at 2.43–3.30 Å, 1 Ti at 2.65 Å
Volume 171.3 Å³ per formula unit, formation energy −960 kcal/mol

Sr2AlVO6
Space group Fm-3m (No. 225), 40 atoms in the conventional cell
Cell: a = 7.560 Å
Sr ×8 at 0.2500 0.2500 0.2500; neighbours 12 O at 2.67 Å
Al ×4 at 0.0000 0.0000 0.0000; neighbours 6 O at 1.90 Å
V ×4 at 0.5000 0.0000 0.0000; neighbours 6 O at 1.88 Å
O ×24 at 0.2520 0.0000 0.0000; neighbours 1 V at 1.88 Å, 1 Al at 1.90 Å, 4 Sr at 2.67 Å
Volume 108.0 Å³ per formula unit, formation energy −722 kcal/mol

Sr2YAlV2O7
Space group C2 (No. 5), 52 atoms in the conventional cell
Cell: a = 22.800 Å, b = 5.421 Å, c = 5.557 Å, β = 103.53 °
Sr ×4 at 0.8460 0.9833 0.8323; neighbours 8 O at 2.39–2.83 Å
Sr ×4 at 0.6553 0.9911 0.6280; neighbours 9 O at 2.47–3.14 Å
Y ×2 at 0.0000 0.4804 0.5000; neighbours 8 O at 2.41–2.45 Å
Y ×2 at 0.0000 0.9806 0.0000; neighbours 8 O at 2.40–2.46 Å
Al ×4 at 0.7460 0.0084 0.1738; neighbours 4 O at 1.73–1.79 Å
V ×4 at 0.9350 0.4803 0.9392; neighbours 5 O at 1.95–2.38 Å
V ×4 at 0.5543 0.4808 0.5520; neighbours 4 O at 1.94 Å, 1 V at 2.41 Å
O ×4 at 0.7490 0.8253 0.9088; neighbours 2 Al at 1.79 Å, 2 Sr at 2.50 Å
O ×4 at 0.9351 0.7343 0.6885; neighbours 2 V at 1.94–1.96 Å, 2 Y at 2.40–2.43 Å, 2 Sr at 2.71 Å
O ×4 at 0.5653 0.7305 0.3167; neighbours 2 V at 1.94–1.96 Å, 2 Y at 2.41–2.43 Å, 2 Sr at 2.71–2.75 Å
O ×4 at 0.9329 0.2275 0.1875; neighbours 2 V at 1.94 Å, 2 Y at 2.44 Å, 2 Sr at 2.78–2.85 Å
O ×4 at 0.5673 0.2311 0.8100; neighbours 2 V at 1.94 Å, 2 Y at 2.44–2.46 Å, 2 Sr at 2.77–2.81 Å
O ×4 at 0.8111 0.9393 0.3939; neighbours 1 Al at 1.73 Å, 3 Sr at 2.39–3.10 Å
O ×4 at 0.6717 0.9675 0.2053; neighbours 1 Al at 1.76 Å, 1 V at 2.38 Å, 4 Sr at 2.47–3.14 Å
Volume 166.9 Å³ per formula unit, formation energy −908 kcal/mol

Sr4Al6WO16
Space group I4_1/acd (No. 142), 432 atoms in the conventional cell, origin choice 2
Cell: a = 18.839 Å, c = 18.713 Å
Sr ×16 at 0.6221 0.8721 0.1250
Sr ×16 at 0.8702 0.1202 0.1250
Sr ×32 at 0.6294 0.1278 0.1327
Al ×32 at 0.7462 0.3749 0.2456
Al ×32 at 0.8740 0.2458 0.2501
Al ×16 at 0.7463 0.9963 0.1250
Al ×8 at 0.5000 0.7500 0.1250
Al ×8 at 0.0000 0.2500 0.3750
W ×16 at 0.5000 0.0000 0.2500
O ×32 at 0.6612 0.3395 0.2492
O ×32 at 0.8195 0.3200 0.2504
O ×32 at 0.7501 0.4110 0.1602
O ×32 at 0.9189 0.2499 0.1693
O ×32 at 0.5809 0.2497 0.1693
O ×32 at 0.7503 0.0698 0.1804
O ×32 at 0.4446 0.9999 0.1726
O ×32 at 0.5553 0.0770 0.2504
Volume 415.1 Å³ per formula unit, formation energy −2072 kcal/mol

Sr6Y2Al4O15
Space group C2 (No. 5), 54 atoms in the conventional cell
Cell: a = 17.510 Å, b = 5.707 Å, c = 7.669 Å, β = 90.75 °
Sr ×4 at 0.8264 0.5120 0.9964; neighbours 9 O at 2.36–3.05 Å
Sr ×4 at 0.8412 0.5307 0.5323; neighbours 9 O at 2.52–3.07 Å
Sr ×2 at 0.5000 0.4653 0.5000; neighbours 8 O at 2.44–3.01 Å
Sr ×2 at 0.5000 0.4018 0.0000; neighbours 8 O at 2.49–2.87 Å
Y ×4 at 0.6570 0.5075 0.7459; neighbours 6 O at 2.20–2.30 Å
Al ×4 at 0.6907 0.5197 0.2564; neighbours 4 O at 1.76 Å
Al ×4 at 0.9871 0.4672 0.2730; neighbours 4 O at 1.73–1.78 Å
O ×4 at 0.6369 0.5001 0.4483; neighbours 1 Al at 1.76 Å, 1 Y at 2.30 Å, 3 Sr at 2.44–3.06 Å
O ×4 at 0.7395 0.7890 0.2666; neighbours 1 Al at 1.76 Å, 1 Y at 2.20 Å, 4 Sr at 2.52–3.07 Å
O ×4 at 0.7615 0.2985 0.2744; neighbours 1 Al at 1.77 Å, 1 Y at 2.20 Å, 4 Sr at 2.72–3.05 Å
O ×4 at 0.9117 0.6716 0.2414; neighbours 1 Al at 1.78 Å, 1 Y at 2.27 Å, 4 Sr at 2.55–3.01 Å
O ×4 at 0.9568 0.1823 0.2276; neighbours 1 Al at 1.74 Å, 1 Y at 2.24 Å, 2 Sr at 2.49–2.54 Å
O ×4 at 0.5708 0.0817 0.1917; neighbours 1 Al at 1.73 Å, 3 Sr at 2.36–2.64 Å
O ×4 at 0.6598 0.5061 0.0366; neighbours 1 Al at 1.77 Å, 1 Y at 2.23 Å, 4 Sr at 2.84–2.94 Å
O ×2 at 0.0000 0.4706 0.5000; neighbours 2 Al at 1.75 Å, 4 Sr at 2.82–2.88 Å
Volume 383.2 Å³ per formula unit, formation energy −2163 kcal/mol

SrYAl3O7
Space group Cmm2 (No. 35), 48 atoms in the conventional cell
Cell: a = 10.870 Å, b = 11.061 Å, c = 5.099 Å
Sr ×4 at 0.0000 0.6611 0.5075; neighbours 8 O at 2.51–2.88 Å
Y ×4 at 0.1596 0.0000 0.4822; neighbours 8 O at 2.24–2.89 Å
Al ×4 at 0.0000 0.8602 0.9583; neighbours 4 O at 1.74–1.76 Å
Al ×4 at 0.3505 0.0000 0.0383; neighbours 4 O at 1.72–1.77 Å
Al ×4 at 0.2500 0.7500 0.0077; neighbours 4 O at 1.74–1.77 Å
O ×2 at 0.0000 0.5000 0.1516; neighbours 2 Al at 1.73 Å, 2 Sr at 2.54 Å
O ×2 at 0.0000 0.0000 0.7942; neighbours 2 Al at 1.76 Å, 2 Y at 2.35 Å
O ×8 at 0.1259 0.7903 0.8114; neighbours 2 Al at 1.74 Å, 1 Sr at 2.51 Å, 1 Y at 2.89 Å
O ×8 at 0.2799 0.1221 0.2051; neighbours 2 Al at 1.77 Å, 1 Y at 2.35 Å, 1 Sr at 2.88 Å
O ×4 at 0.0000 0.8747 0.2975; neighbours 1 Al at 1.74 Å, 2 Y at 2.41 Å, 1 Sr at 2.59 Å
O ×4 at 0.3380 0.0000 0.7025; neighbours 1 Al at 1.72 Å, 1 Y at 2.24 Å, 2 Sr at 2.70 Å
Volume 153.3 Å³ per formula unit, formation energy −992 kcal/mol


Polymorphs of SrAlF5 (±7 meV/atom)

a) I4_1/a, 87.3 Å³ per formula unit, energy above the lowest 0 meV/atom; a = 19.791 Å, c = 14.272 Å

b) I4/m, 87.9 Å³ per formula unit, energy above the lowest 11 meV/atom; a = 14.062 Å, c = 7.112 Å
   Sr: 9 to 11 F at 2.38–3.21 Å
   Al: 6 F at 1.75–1.84 Å
   F: 1 to 2 Al at 1.75–1.84 Å, 0 to 4 Sr at 2.38–3.21 Å

c) P2_1/c, 87.2 Å³ per formula unit, energy above the lowest 0 meV/atom; a = 8.888 Å, b = 7.405 Å, c = 13.366 Å, β = 127.5 °
   Sr: 10 to 11 F at 2.47–3.26 Å
   Al: 6 F at 1.76–1.88 Å
   F: 1 to 2 Al at 1.76–1.88 Å, 1 to 3 Sr at 2.47–3.26 Å


Sr2Cu2AlMO7, M = Cr, Mn, Fe, Co and Ni, space group Ima2 (No. 46) (±0.03 eV/atom)

compound,a (Å),b (Å),c (Å),volume per formula unit (Å³),M–O distance (Å),formation energy (eV/atom)
Sr2Cu2AlCrO7,22.894,5.292,5.246,158.9,1.88,-2.228
Sr2Cu2AlMnO7,22.796,5.264,5.273,158.2,1.87,-2.230
Sr2Cu2AlFeO7,22.649,5.330,5.261,158.8,1.86,-2.189
Sr2Cu2AlCoO7,22.519,5.320,5.262,157.6,1.83,-2.088
Sr2Cu2AlNiO7,22.520,5.321,5.253,157.4,1.85,-2.011


Polymorphs of SrAl2 (±0.5 kcal/mol)

a) P4/nmm, 77.4 Å³ per formula unit, energy above the lowest 1.9 kcal/mol; a = 4.454 Å, c = 7.804 Å; origin choice 2
   Sr (0.750, 0.750, 0.327): 9 Al at 3.29–3.64 Å, 8 Sr at 4.15–4.45 Å
   Al (0.250, 0.750, 0.000): 4 Al at 2.75 Å, 4 Sr at 3.39 Å
   Al (0.250, 0.250, 0.206): 4 Al at 2.75 Å, 5 Sr at 3.29–3.64 Å
b) Imma, 74.3 Å³ per formula unit, energy above the lowest 0.0 kcal/mol; a = 4.780 Å, b = 7.846 Å, c = 7.919 Å
   Sr (0.500, 0.750, 0.549): 12 Al at 3.25–3.56 Å, 6 Sr at 3.98–4.78 Å
   Al (0.000, 0.933, 0.339): 4 Al at 2.76–2.88 Å, 6 Sr at 3.25–3.56 Å
c) Fd-3m, 70.1 Å³ per formula unit, energy above the lowest 1.6 kcal/mol; a = 8.245 Å; origin choice 2
   Sr (0.125, 0.625, 0.125): 12 Al at 3.42 Å, 4 Sr at 3.57 Å
   Al (0.750, 0.250, 0.500): 6 Al at 2.92 Å, 6 Sr at 3.42 Å